## Polymorphs of Na3NiO2 (computed, ±4 kJ/mol)

a) Ibam, 81.1 Å³ per formula unit, energy above the lowest 26.1 kJ/mol; a = 5.261 Å, b = 10.429 Å, c = 5.914 Å
   Na (0.500, 0.761, 0.750): 4 O at 2.31–2.43 Å
   Na (0.500, 0.500, 0.750): 4 O at 2.37 Å
   Ni (0.500, 0.000, 0.000): 2 O at 1.85 Å
   O (0.750, 0.625, 0.000): 1 Ni at 1.85 Å, 6 Na at 2.31–2.43 Å
b) P2_1/c, 90.5 Å³ per formula unit, energy above the lowest 10.4 kJ/mol; a = 5.726 Å, b = 8.761 Å, c = 7.743 Å, β = 111.3 °
   Na (0.243, 0.786, 0.812): 4 O at 2.39–2.72 Å
   Na (0.744, 0.535, 0.374): 3 O at 2.27–2.51 Å
   Na (0.755, 0.969, 0.500): 4 O at 2.23–2.73 Å
   Ni (0.297, 0.178, 0.829): 2 O at 1.76 Å
   O (0.059, 0.037, 0.779): 1 Ni at 1.77 Å, 6 Na at 2.27–2.73 Å
   O (0.475, 0.677, 0.114): 1 Ni at 1.76 Å, 5 Na at 2.23–2.46 Å
c) P4_12_12, 90.0 Å³ per formula unit, energy above the lowest 14.8 kJ/mol; a = 5.472 Å, c = 12.028 Å
   Na (0.024, 0.524, 0.625): 4 O at 2.43–2.50 Å
   Na (0.059, 0.941, 0.250): 2 O at 2.15 Å
   Ni (0.005, 0.005, 0.500): 2 O at 1.76 Å
   O (0.220, 0.766, 0.012): 1 Ni at 1.76 Å, 5 Na at 2.15–2.50 Å
d) P4_2/mnm, 100.3 Å³ per formula unit, energy above the lowest 0.0 kJ/mol; a = 9.365 Å, c = 4.573 Å
   Na (0.154, 0.477, 0.500): 4 O at 2.32–2.41 Å
   Na (0.357, 0.643, 0.000): 2 O at 2.25 Å
   Ni (0.673, 0.673, 0.000): 2 O at 1.77 Å
   O (0.804, 0.536, 0.000): 1 Ni at 1.77 Å, 5 Na at 2.25–2.41 Å
e) Pnma, 90.9 Å³ per formula unit, energy above the lowest 10.3 kJ/mol; a = 10.692 Å, b = 6.202 Å, c = 5.486 Å
   Na (0.917, 0.250, 0.721): 2 O at 2.26–2.35 Å
   Na (0.857, 0.502, 0.127): 4 O at 2.32–2.44 Å
   Ni (0.884, 0.750, 0.642): 2 O at 1.76–1.77 Å
   O (0.982, 0.750, 0.899): 1 Ni at 1.76 Å, 5 Na at 2.33–2.40 Å
   O (0.773, 0.750, 0.400): 1 Ni at 1.77 Å, 5 Na at 2.26–2.44 Å


## Polymorphs of Na3NiO3 (±1.1 kcal/mol)

a) Pnnm, 92.1 Å³ per formula unit, relative energy 0.0 kcal/mol; a = 8.697 Å, b = 9.702 Å, c = 4.368 Å
   Na (0.138, 0.652, 0.000): 4 O at 2.23–2.56 Å
   Na (0.110, 0.382, 0.500): 5 O at 2.23–2.51 Å
   Na (0.144, 0.844, 0.500): 4 O at 2.24–2.34 Å
   Ni (0.115, 0.102, 0.000): 4 O at 1.76–1.91 Å
   O (0.104, 0.914, 0.000): 2 Ni at 1.83–1.91 Å, 4 Na at 2.31–2.56 Å
   O (0.107, 0.284, 0.000): 1 Ni at 1.76 Å, 4 Na at 2.23–2.38 Å
   O (0.171, 0.604, 0.500): 1 Ni at 1.85 Å, 5 Na at 2.23–2.45 Å
b) P-1, 94.2 Å³ per formula unit, relative energy 1.7 kcal/mol; a = 5.719 Å, b = 5.824 Å, c = 6.279 Å, α = 64.6 °, β = 89.2 °, γ = 86.0 °
   Na (0.060, 0.767, 0.444): 5 O at 2.28–2.61 Å
   Na (0.140, 0.764, 0.983): 4 O at 2.24–2.46 Å
   Na (0.437, 0.261, 0.745): 5 O at 2.32–2.56 Å
   Ni (0.370, 0.185, 0.314): 4 O at 1.80–1.97 Å
   O (0.242, 0.097, 0.101): 1 Ni at 1.80 Å, 5 Na at 2.26–2.54 Å
   O (0.255, 0.467, 0.346): 1 Ni at 1.81 Å, 5 Na at 2.26–2.47 Å
   O (0.308, 0.918, 0.629): 2 Ni at 1.89–1.97 Å, 4 Na at 2.24–2.61 Å


## Polymorphs of Na3NpH2O6 (±1.9 kcal/mol)

1) Fdd2, 153.7 Å³ per formula unit, relative energy 13.1 kcal/mol; a = 5.838 Å, b = 20.156 Å, c = 10.449 Å
   Na (0.000, 0.500, 0.366): 6 O at 2.33–2.50 Å
   Na (0.476, 0.412, 0.208): 4 O at 2.25–2.32 Å
   Np (0.000, 0.500, 0.029): 6 O at 1.89–2.23 Å
   H (0.919, 0.396, 0.201): 1 O at 0.97 Å
   O (0.343, 0.444, 0.401): 1 Np at 1.98 Å, 3 Na at 2.25–2.33 Å
   O (0.260, 0.444, 0.033): 1 Np at 1.89 Å, 2 Na at 2.32–2.50 Å
   O (0.853, 0.439, 0.188): 1 H at 0.97 Å, 1 Np at 2.23 Å, 2 Na at 2.28–2.39 Å
2) Fdd2, 151.4 Å³ per formula unit, relative energy 0.0 kcal/mol; a = 5.946 Å, b = 20.029 Å, c = 10.174 Å
   Na (0.500, 0.500, 0.382): 6 O at 2.37–2.46 Å
   Na (0.753, 0.341, 0.792): 4 O at 2.26–2.33 Å
   Np (0.500, 0.500, 0.717): 6 O at 1.90–2.31 Å
   H (0.259, 0.612, 0.268): 1 O at 0.97 Å
   O (0.640, 0.448, 0.584): 1 Np at 1.90 Å, 2 Na at 2.33–2.46 Å
   O (0.643, 0.447, 0.848): 1 Np at 1.90 Å, 3 Na at 2.27–2.39 Å
   O (0.308, 0.570, 0.230): 1 H at 0.97 Å, 2 Na at 2.26–2.37 Å, 1 Np at 2.31 Å


## Polymorphs of Na3PO12 (±7 meV/atom)

a) P-1, 250.8 Å³ per formula unit, relative energy 28 meV/atom; a = 5.667 Å, b = 10.395 Å, c = 18.113 Å, α = 76.5 °, β = 88.8 °, γ = 75.4 °
   Na: 5 to 7 O at 2.17–3.03 Å
   P: 4 O at 1.49–1.77 Å
   O: 0 to 1 P at 1.49–1.77 Å, 0 to 4 Na at 2.17–3.03 Å, 0 to 1 O at 1.20–1.49 Å
b) P-1, 258.8 Å³ per formula unit, relative energy 0 meV/atom; a = 5.786 Å, b = 13.653 Å, c = 14.118 Å, α = 68.9 °, β = 88.7 °, γ = 84.3 °
   Na: 4 to 7 O at 2.20–3.03 Å
   P: 4 O at 1.50–1.75 Å
   O: 0 to 1 P at 1.50–1.75 Å, 0 to 4 Na at 2.20–3.03 Å, 0 to 1 O at 1.20–1.35 Å


## Polymorphs of Na3PS4 (±5 kJ/mol)

1) I-43m, 165.9 Å³ per formula unit, energy above the lowest 4.9 kJ/mol
   Na: 8 S at 2.83–3.43 Å
   P: 4 S at 2.05 Å
   S: 1 P at 2.05 Å, 6 Na at 2.83–3.43 Å

2) P-42_1c, 166.9 Å³ per formula unit, energy above the lowest 0.0 kJ/mol
   Na: 6 S at 2.80–2.96 Å
   Na: 8 S at 2.89–3.41 Å
   P: 4 S at 2.05 Å
   S: 1 P at 2.05 Å, 5 Na at 2.80–3.41 Å


## Polymorphs of Na3PrAs2O8 (±2 kcal/mol)

1) P-3m1, 206.6 Å³ per formula unit, energy above the lowest 35.2 kcal/mol; a = 5.841 Å, c = 6.993 Å
   Na: 6 to 10 O at 2.11–3.00 Å
   Pr: 6 O at 2.30 Å
   As: 4 O at 1.63–1.70 Å
   O: 1 As at 1.63–1.70 Å, 1 to 4 Na at 2.11–3.00 Å, 0 to 1 Pr at 2.30 Å

2) Pca2_1, 187.6 Å³ per formula unit, energy above the lowest 0.0 kcal/mol; a = 14.078 Å, b = 5.521 Å, c = 19.307 Å
   Na: 6 O at 2.24–2.97 Å
   Pr: 8 O at 2.36–3.13 Å
   As: 4 O at 1.67–1.70 Å
   O: 1 As at 1.67–1.70 Å, 1 to 4 Na at 2.24–2.97 Å, 0 to 2 Pr at 2.36–3.13 Å